# Crystal structures of LiNb2P3O12 (calculated, ±12 kJ/mol)

1) P2_1/c, 230.2 Å³ per formula unit, relative energy 0.0 kJ/mol; a = 8.596 Å, b = 8.836 Å, c = 14.767 Å, β = 124.8 °
   Li: 4 O at 1.93–2.05 Å
   Nb: 6 O at 1.92–2.10 Å
   P: 4 O at 1.50–1.56 Å
   O: 1 P at 1.50–1.56 Å, 0 to 1 Li at 1.93–2.05 Å, 1 Nb at 1.92–2.10 Å
2) P-1, 242.2 Å³ per formula unit, relative energy 7.1 kJ/mol; a = 8.560 Å, b = 8.592 Å, c = 8.938 Å, α = 91.3 °, β = 117.4 °, γ = 118.9 °
   Li: 4 O at 1.94–2.12 Å
   Nb: 6 O at 1.94–2.12 Å
   P: 4 O at 1.50–1.55 Å
   O: 1 P at 1.50–1.55 Å, 0 to 1 Li at 1.94–2.12 Å, 1 Nb at 1.94–2.12 Å
3) Cc, 235.7 Å³ per formula unit, relative energy 7.7 kJ/mol; a = 15.026 Å, b = 8.800 Å, c = 8.622 Å, β = 124.2 °
   Li: 3 O at 2.01–2.13 Å
   Nb: 6 O at 1.98–2.09 Å
   P: 4 O at 1.51–1.54 Å
   O: 1 P at 1.51–1.54 Å, 1 Nb at 1.98–2.09 Å, 0 to 1 Li at 2.01–2.13 Å

# Crystal structures of LiNbP4O12 (±3 kcal/mol)

a) C2/c, 220.3 Å³ per formula unit, relative energy 2.4 kcal/mol; a = 11.791 Å, b = 8.384 Å, c = 10.197 Å, β = 119.0 °
   Li: 6 O at 1.90–2.46 Å
   Nb: 6 O at 2.09–2.19 Å
   P: 4 O at 1.45–1.61 Å
   O: 1 to 2 P at 1.45–1.61 Å, 0 to 1 Nb at 2.09–2.19 Å, 0 to 1 Li at 1.90–2.46 Å

b) P2_1/c, 231.1 Å³ per formula unit, relative energy 15.1 kcal/mol; a = 7.373 Å, b = 8.545 Å, c = 15.709 Å, β = 110.9 °
   Li: 3 O at 1.92–2.17 Å
   Nb: 7 O at 2.14–2.35 Å
   P: 4 O at 1.47–1.61 Å
   O: 1 to 2 P at 1.47–1.61 Å, 0 to 2 Li at 1.92–2.17 Å, 0 to 1 Nb at 2.14–2.35 Å

c) P2_1, 258.7 Å³ per formula unit, relative energy 13.5 kcal/mol; a = 5.389 Å, b = 13.466 Å, c = 7.198 Å, β = 97.9 °
   Li: 3 O at 1.81–2.00 Å
   Nb: 6 O at 2.08–2.22 Å
   P: 4 O at 1.46–1.62 Å
   O: 1 to 2 P at 1.46–1.62 Å, 0 to 1 Li at 1.81–2.00 Å, 0 to 1 Nb at 2.08–2.22 Å

d) C2/c, 216.9 Å³ per formula unit, relative energy 0.0 kcal/mol; a = 12.051 Å, b = 8.352 Å, c = 9.884 Å, β = 119.3 °
   Li: 6 O at 1.97–2.19 Å
   Nb: 6 O at 2.10–2.16 Å
   P: 4 O at 1.46–1.61 Å
   O: 1 to 2 P at 1.46–1.61 Å, 0 to 1 Li at 1.97–2.19 Å, 0 to 1 Nb at 2.10–2.16 Å

e) C2/c, 220.6 Å³ per formula unit, relative energy 7.3 kcal/mol; a = 15.511 Å, b = 7.203 Å, c = 9.446 Å, β = 123.3 °
   Li: 4 O at 1.85–1.99 Å
   Nb: 6 O at 2.13–2.19 Å
   P: 4 O at 1.47–1.59 Å
   O: 1 to 2 P at 1.47–1.59 Å, 0 to 1 Nb at 2.13–2.19 Å, 0 to 1 Li at 1.85–1.99 Å

f) C2/m, 279.7 Å³ per formula unit, relative energy 17.6 kcal/mol; a = 17.402 Å, b = 12.331 Å, c = 5.359 Å, β = 103.3 °
   Li: 2 O at 1.81 Å
   Nb: 6 O at 2.10–2.18 Å
   P: 4 O at 1.46–1.59 Å
   O: 1 to 2 P at 1.46–1.59 Å, 0 to 1 Nb at 2.10–2.18 Å, 0 to 1 Li at 1.81 Å

# Relaxed crystal structures (±0.03 eV/atom)

### Ti2NbP3O12
Space group C2/c (No. 15), 72 atoms in the conventional cell
Cell: a = 14.475 Å, b = 8.734 Å, c = 8.391 Å, β = 122.84 °
Ti ×8 at 0.3923 0.7506 0.3604
Nb ×4 at 0.7500 0.2500 0.5000
P ×8 at 0.6450 0.8949 0.5426
P ×4 at 0.0000 0.9597 0.2500
O ×8 at 0.4654 0.8541 0.9921
O ×8 at 0.6614 0.8400 0.3898
O ×8 at 0.7314 0.1748 0.2413
O ×8 at 0.5573 0.5542 0.1790
O ×8 at 0.6666 0.9302 0.0605
O ×8 at 0.4103 0.6482 0.5961
Volume 222.8 Å³ per formula unit, formation energy -2.694 eV/atom

### Tl2NbPO6
Space group R-3 (No. 148), 180 atoms in the conventional cell
Cell: a = 8.720 Å, c = 44.242 Å
Nb ×18 at 0.9086 0.3304 0.0869
Tl ×18 at 0.0301 0.4141 0.3045
Tl ×18 at 0.4009 0.0124 0.1936
P ×6 at 0.3333 0.6667 0.2490
P ×6 at 0.6667 0.3333 0.0273
P ×6 at 0.6667 0.3333 0.2504
O ×18 at 0.8119 0.8120 0.2414
O ×6 at 0.3333 0.6667 0.0074
O ×18 at 0.6590 0.4969 0.0387
O ×6 at 0.3333 0.6667 0.1181
O ×18 at 0.3481 0.0180 0.1240
O ×18 at 0.5097 0.8132 0.2630
O ×6 at 0.0000 0.0000 0.1170
O ×18 at 0.4920 0.3106 0.2635
Volume 161.8 Å³ per formula unit, formation energy -2.208 eV/atom

### Nb3VP6O24
Space group R3 (No. 146), 102 atoms in the conventional cell
Cell: a = 8.602 Å, c = 22.043 Å
Nb ×3 at 0.6667 0.3333 0.4749
Nb ×3 at 0.0000 0.0000 0.3587
Nb ×3 at 0.0000 0.0000 0.6394
V ×3 at 0.3333 0.6667 0.5239
P ×9 at 0.0564 0.3866 0.4183
P ×9 at 0.3845 0.3376 0.5824
O ×9 at 0.8538 0.5121 0.6397
O ×9 at 0.8759 0.3824 0.4273
O ×9 at 0.0077 0.1905 0.4073
O ×9 at 0.1766 0.4571 0.4719
O ×9 at 0.4645 0.2883 0.5283
O ×9 at 0.3871 0.5102 0.5751
O ×9 at 0.1921 0.1771 0.5906
O ×9 at 0.3530 0.8602 0.3600
Volume 470.8 Å³ per formula unit, formation energy -2.644 eV/atom
Same arrangement of atoms: Ti3WP6O24, WSb3P6O24, AlNb3P6O24, Fe3WP6O24

### Nb3WP6O24
Space group P1 (No. 1), 34 atoms in the conventional cell
Cell: a = 8.647 Å, b = 8.657 Å, c = 8.889 Å, α = 60.88 °, β = 89.90 °, γ = 60.19 °
Nb ×1 at 0.8565 0.2853 0.5760
Nb ×1 at 0.6407 0.7138 0.9244
Nb ×1 at 0.3604 0.2828 0.0786
P ×1 at 0.2517 0.7816 0.7505
P ×1 at 0.9663 0.5067 0.7462
P ×1 at 0.5249 0.2187 0.7460
P ×1 at 0.4696 0.7807 0.2537
P ×1 at 0.0339 0.4978 0.2529
P ×1 at 0.7536 0.2120 0.2512
W ×1 at 0.1416 0.7127 0.4280
O ×1 at 0.7013 0.4244 0.0773
O ×1 at 0.5049 0.7844 0.0831
O ×1 at 0.0746 0.9685 0.7311
O ×1 at 0.8717 0.6180 0.0844
O ×1 at 0.4154 0.8044 0.7708
O ×1 at 0.2416 0.7634 0.5901
O ×1 at 0.9656 0.3403 0.7323
O ×1 at 0.7838 0.6382 0.7766
O ×1 at 0.5846 0.0013 0.7825
O ×1 at 0.6457 0.6082 0.4157
O ×1 at 0.3065 0.7602 0.2813
O ×1 at 0.0118 0.3455 0.4193
O ×1 at 0.9772 0.6682 0.5769
O ×1 at 0.6875 0.2430 0.7126
O ×1 at 0.3483 0.3912 0.5858
O ×1 at 0.4126 0.9992 0.2158
O ×1 at 0.2178 0.3607 0.2276
O ×1 at 0.0385 0.6614 0.2698
O ×1 at 0.7618 0.2256 0.4131
O ×1 at 0.5898 0.1901 0.2257
O ×1 at 0.1295 0.3907 0.9128
O ×1 at 0.9326 0.0325 0.2644
O ×1 at 0.4953 0.2146 0.9172
O ×1 at 0.3021 0.5739 0.9262
Volume 478.4 Å³ per formula unit, formation energy -2.541 eV/atom

# Crystal structures of MgNb2P2O10 (±10 kJ/mol)

a) C2/m, 183.8 Å³ per formula unit, relative energy 0.0 kJ/mol
   Mg: 6 O at 2.01–2.17 Å
   Nb: 6 O at 1.79–2.46 Å
   P: 4 O at 1.51–1.55 Å
   O: 0 to 1 P at 1.51–1.55 Å, 1 to 2 Nb at 1.79–2.46 Å, 0 to 1 Mg at 2.01–2.17 Å
b) Cm, 180.8 Å³ per formula unit, relative energy 24.0 kJ/mol
   Mg: 6 O at 1.99–2.37 Å
   Nb: 6 O at 1.80–2.35 Å
   P: 4 O at 1.51–1.55 Å
   O: 0 to 1 P at 1.51–1.55 Å, 0 to 1 Mg at 1.99–2.37 Å, 1 to 2 Nb at 1.80–2.35 Å
c) P-4m2, 218.2 Å³ per formula unit, relative energy 247.9 kJ/mol
   Mg: 4 O at 1.98 Å
   Nb: 5 O at 1.73–2.12 Å
   P: 4 O at 1.52 Å
   O: 0 to 1 P at 1.52 Å, 1 Nb at 1.73–2.12 Å, 0 to 1 Mg at 1.98 Å